# Crystal structures (calculated, ±0.7 kcal/mol per atom)

### LiFe6O7F5
Space group P1 (No. 1), 19 atoms in the conventional cell
Cell: a = 5.702 Å, b = 5.889 Å, c = 5.945 Å, α = 99.71 °, β = 99.33 °, γ = 98.72 °
Li ×1 at 0.9950 0.9879 0.9951; neighbours 5 F at 1.93–1.99 Å, 1 O at 2.08 Å
Fe ×1 at 0.2904 0.6085 0.1294; neighbours 5 O at 1.92–2.31 Å, 2 F at 2.04 Å
Fe ×1 at 0.8473 0.6527 0.3794; neighbours 5 O at 1.91–2.07 Å, 1 F at 2.08 Å
Fe ×1 at 0.5990 0.1549 0.3476; neighbours 4 O at 1.93–2.05 Å, 2 F at 2.00–2.04 Å
Fe ×1 at 0.4025 0.8555 0.6568; neighbours 4 O at 1.95–2.05 Å, 2 F at 2.02–2.04 Å
Fe ×1 at 0.1469 0.3431 0.6050; neighbours 4 O at 1.87–2.12 Å, 2 F at 2.01–2.06 Å
Fe ×1 at 0.6780 0.4172 0.8774; neighbours 5 O at 1.91–2.30 Å, 1 F at 2.10 Å
O ×1 at 0.9304 0.6541 0.0703; neighbours 3 Fe at 1.91–2.09 Å, 1 Li at 2.08 Å
O ×1 at 0.5664 0.4057 0.1812; neighbours 4 Fe at 1.93–2.13 Å
O ×1 at 0.6002 0.8336 0.4163; neighbours 4 Fe at 1.91–2.31 Å
O ×1 at 0.1929 0.5775 0.4181; neighbours 4 Fe at 1.92–2.07 Å
O ×1 at 0.8180 0.4171 0.5978; neighbours 4 Fe at 1.96–2.06 Å
O ×1 at 0.3955 0.1720 0.5819; neighbours 4 Fe at 1.87–2.30 Å
O ×1 at 0.4186 0.6057 0.8325; neighbours 4 Fe at 1.95–2.12 Å
F ×1 at 0.3217 0.9561 0.1111; neighbours 1 Li at 1.93 Å, 2 Fe at 2.00–2.05 Å
F ×1 at 0.9419 0.1230 0.3092; neighbours 1 Li at 1.99 Å, 2 Fe at 2.04–2.06 Å
F ×1 at 0.0529 0.8783 0.6760; neighbours 1 Li at 1.99 Å, 2 Fe at 2.04–2.08 Å
F ×1 at 0.6836 0.0631 0.8874; neighbours 1 Li at 1.93 Å, 2 Fe at 2.02–2.10 Å
F ×1 at 0.1189 0.2940 0.9276; neighbours 1 Li at 1.96 Å, 2 Fe at 2.01–2.04 Å
Volume 190.8 Å³ per formula unit, formation energy -895 kcal/mol

### Li3FeO2F
Space group Pnnm (No. 58), 28 atoms in the conventional cell
Cell: a = 8.368 Å, b = 9.462 Å, c = 3.571 Å
Li ×4 at 0.5959 0.3335 0.0000; neighbours 1 F at 1.85 Å, 3 O at 1.90–2.03 Å
Li ×4 at 0.6069 0.5879 0.5000; neighbours 2 F at 1.91 Å, 2 O at 1.95–2.14 Å
Li ×4 at 0.6572 0.1738 0.5000; neighbours 1 F at 1.83 Å, 3 O at 1.93–2.00 Å
Fe ×4 at 0.1316 0.5873 0.5000; neighbours 3 O at 1.87–1.98 Å, 1 F at 2.41 Å
O ×4 at 0.5965 0.1193 0.0000; neighbours 3 Li at 1.93–2.03 Å, 2 Fe at 1.93–1.98 Å
O ×4 at 0.6466 0.3849 0.5000; neighbours 1 Fe at 1.87 Å, 5 Li at 1.90–2.14 Å
F ×4 at 0.6244 0.6583 0.0000; neighbours 4 Li at 1.83–1.91 Å, 1 Fe at 2.41 Å
Volume 70.7 Å³ per formula unit, formation energy -351 kcal/mol

### LiFeOF2
Space group P1 (No. 1), 20 atoms in the conventional cell
Cell: a = 5.142 Å, b = 5.253 Å, c = 8.633 Å, α = 75.93 °, β = 83.13 °, γ = 76.07 °
Li ×1 at 0.8682 0.0351 0.6553; neighbours 3 F at 1.83–2.11 Å, 1 O at 1.89 Å
Li ×1 at 0.0074 0.4097 0.1818; neighbours 3 O at 2.01–2.35 Å, 3 F at 2.03–2.09 Å
Li ×1 at 0.6766 0.5983 0.8271; neighbours 4 F at 1.85–1.93 Å
Li ×1 at 0.7411 0.6417 0.4422; neighbours 4 F at 1.90–2.05 Å, 1 O at 2.00 Å
Fe ×1 at 0.2580 0.4555 0.5936; neighbours 1 O at 1.82 Å, 5 F at 1.92–2.04 Å
Fe ×1 at 0.7537 0.9841 0.0990; neighbours 3 O at 1.86–1.96 Å, 3 F at 2.02–2.14 Å
Fe ×1 at 0.2946 0.8228 0.2414; neighbours 3 O at 1.87–1.98 Å, 3 F at 2.02–2.10 Å
Fe ×1 at 0.2529 0.1199 0.9153; neighbours 3 O at 1.85–1.98 Å, 3 F at 2.05–2.16 Å
O ×1 at 0.1581 0.1527 0.7098; neighbours 2 Fe at 1.82–1.85 Å, 1 Li at 1.89 Å
O ×1 at 0.6599 0.6685 0.2177; neighbours 2 Fe at 1.86 Å, 2 Li at 2.00 Å
O ×1 at 0.3788 0.1637 0.1127; neighbours 3 Fe at 1.93–1.98 Å, 1 Li at 2.14 Å
O ×1 at 0.1280 0.8168 0.0506; neighbours 3 Fe at 1.93–1.96 Å, 1 Li at 2.35 Å
F ×1 at 0.1353 0.4977 0.3741; neighbours 2 Fe at 2.01–2.10 Å, 2 Li at 2.04 Å
F ×1 at 0.3531 0.8082 0.4711; neighbours 1 Li at 1.99 Å, 2 Fe at 2.02–2.04 Å
F ×1 at 0.8816 0.3357 0.9781; neighbours 2 Li at 1.86–2.09 Å, 2 Fe at 2.06–2.10 Å
F ×1 at 0.6316 0.3168 0.5424; neighbours 2 Li at 1.83–1.90 Å, 1 Fe at 1.92 Å
F ×1 at 0.6485 0.9422 0.8756; neighbours 2 Li at 1.92–2.11 Å, 2 Fe at 2.05–2.14 Å
F ×1 at 0.8902 0.6878 0.6297; neighbours 3 Li at 1.87–1.96 Å, 1 Fe at 2.02 Å
F ×1 at 0.3706 0.4917 0.7981; neighbours 1 Li at 1.85 Å, 2 Fe at 1.99–2.16 Å
F ×1 at 0.9117 0.0510 0.2843; neighbours 2 Fe at 2.02–2.09 Å, 1 Li at 2.03 Å
Volume 54.8 Å³ per formula unit, formation energy -280 kcal/mol